Relaxed crystal structures (computed, machine-learned potential, ±3 kJ/mol per atom)

Cs3EuCl6
Space group Fm-3m (No. 225), 40 atoms in the conventional cell
Cell: a = 11.682 Å
Cs ×8 at 0.2500 0.7500 0.7500; neighbours 12 Cl at 4.14 Å
Cs ×4 at 0.0000 0.0000 0.5000; neighbours 6 Cl at 3.19 Å
Eu ×4 at 0.0000 0.0000 0.0000; neighbours 6 Cl at 2.65 Å
Cl ×24 at 0.2271 0.0000 0.0000; neighbours 1 Eu at 2.65 Å, 5 Cs at 3.19–4.14 Å
Volume 398.5 Å³ per formula unit, formation energy -2243 kJ/mol
Same arrangement of atoms: K3ScI6, Cs3GaF6, K3YCl6, Cs3TbF6

CuTm2O4
Space group P2_1/c (No. 14), 14 atoms in the conventional cell
Cell: a = 4.712 Å, b = 5.765 Å, c = 5.966 Å, β = 103.32 °
Tm ×4 at 0.1640 0.9638 0.8082; neighbours 8 O at 2.26–2.58 Å
Cu ×2 at 0.5000 0.0000 0.5000; neighbours 4 O at 1.93–2.00 Å
O ×4 at 0.3401 0.8836 0.1928; neighbours 1 Cu at 1.93 Å, 4 Tm at 2.30–2.53 Å
O ×4 at 0.8515 0.6943 0.9999; neighbours 1 Cu at 2.00 Å, 4 Tm at 2.26–2.58 Å
Volume 78.9 Å³ per formula unit, formation energy -1928 kJ/mol

Fe4O7F
Space group Cm (No. 8), 48 atoms in the conventional cell
Cell: a = 9.095 Å, b = 11.479 Å, c = 4.539 Å, β = 90.88 °
Fe ×4 at 0.0004 0.6255 0.5008; neighbours 6 O at 1.87–1.92 Å
Fe ×4 at 0.0085 0.8765 0.4809; neighbours 5 O at 1.86–1.94 Å, 1 F at 2.13 Å
Fe ×2 at 0.7580 0.5000 0.9846; neighbours 6 O at 1.85–2.00 Å
Fe ×4 at 0.7454 0.2548 0.0089; neighbours 5 O at 1.87–1.99 Å, 1 F at 1.99 Å
Fe ×2 at 0.2318 0.5000 0.0369; neighbours 4 O at 1.87–2.00 Å, 2 F at 2.03 Å
O ×4 at 0.6593 0.6153 0.1845; neighbours 3 Fe at 1.85–1.94 Å
O ×4 at 0.1453 0.6303 0.2094; neighbours 3 Fe at 1.87–1.93 Å
O ×2 at 0.9102 0.5000 0.3074; neighbours 3 Fe at 1.87–2.00 Å
O ×4 at 0.9060 0.7518 0.3124; neighbours 3 Fe at 1.87–1.99 Å
O ×2 at 0.4030 0.5000 0.3122; neighbours 3 Fe at 1.87–1.98 Å
O ×2 at 0.5945 0.5000 0.6866; neighbours 3 Fe at 1.86–1.99 Å
O ×4 at 0.0932 0.7522 0.6894; neighbours 3 Fe at 1.87–1.99 Å
O ×2 at 0.0947 0.5000 0.6885; neighbours 3 Fe at 1.88–2.00 Å
O ×4 at 0.8515 0.3789 0.7960; neighbours 3 Fe at 1.85–1.98 Å
F ×4 at 0.3443 0.3775 0.8095; neighbours 3 Fe at 1.99–2.13 Å
Volume 118.4 Å³ per formula unit, formation energy -1686 kJ/mol

---

Relaxed crystal structure

### Cu2InGaTe2Se2
Space group C2 (No. 5), 16 atoms in the conventional cell
Cell: a = 8.329 Å, b = 11.720 Å, c = 5.889 Å, β = 134.90 °
In ×2 at 0.0000 0.5059 0.5000
Ga ×2 at 0.0000 0.7440 0.0000
Cu ×2 at 0.5000 0.7372 0.0000
Cu ×2 at 0.5000 0.5138 0.5000
Te ×4 at 0.7622 0.8697 0.4893
Se ×4 at 0.7442 0.6298 0.9809
Volume 203.6 Å³ per formula unit, formation energy -371 kJ/mol